## Relaxed crystal structures (computed, ±0.05 eV per atom)

Ba3InAs3
Space group Pnma (No. 62), 28 atoms in the conventional cell
Cell: a = 13.892 Å, b = 4.589 Å, c = 14.400 Å
Ba ×4 at 0.4204 0.7500 0.8920; neighbours 6 As at 3.21–3.53 Å, 7 Ba at 3.88–4.59 Å, 2 In at 4.02 Å
Ba ×4 at 0.1359 0.7500 0.9987; neighbours 5 As at 3.23–3.42 Å, 3 In at 3.87–3.97 Å, 8 Ba at 4.20–4.59 Å
Ba ×4 at 0.2226 0.7500 0.7013; neighbours 5 As at 3.21–3.37 Å, 2 In at 3.54 Å, 7 Ba at 3.88–4.59 Å
In ×4 at 0.5553 0.2500 0.7032; neighbours 4 As at 2.66–2.77 Å, 7 Ba at 3.54–4.02 Å
As ×4 at 0.2344 0.2500 0.8724; neighbours 1 In at 2.72 Å, 6 Ba at 3.23–3.47 Å
As ×4 at 0.5882 0.2500 0.8854; neighbours 1 In at 2.66 Å, 5 Ba at 3.21–3.27 Å
As ×4 at 0.0424 0.2500 0.1497; neighbours 2 In at 2.77 Å, 5 Ba at 3.27–3.53 Å
Volume 229.5 Å³ per formula unit, formation energy -8.24 eV per formula unit

---

Fe2SiS4
Space group P2/m (No. 10), 28 atoms in the conventional cell
Cell: a = 5.551 Å, b = 6.937 Å, c = 12.086 Å, β = 90.32 °
Fe ×1 at 0.0000 0.0000 0.0000; neighbours 6 S at 2.53 Å
Fe ×1 at 0.0000 0.5000 0.0000; neighbours 6 S at 2.43–2.54 Å
Fe ×4 at 0.0023 0.7501 0.7452; neighbours 6 S at 2.28–2.38 Å
Fe ×1 at 0.0000 0.0000 0.5000; neighbours 6 S at 2.27–2.36 Å
Fe ×1 at 0.5000 0.5000 0.5000; neighbours 6 S at 2.53–2.55 Å
Si ×2 at 0.5992 0.5000 0.8272; neighbours 4 S at 2.12 Å
Si ×2 at 0.4166 0.0000 0.6656; neighbours 4 S at 2.13 Å
S ×4 at 0.7438 0.7514 0.9014; neighbours 1 Si at 2.12 Å, 3 Fe at 2.38–2.54 Å
S ×2 at 0.2165 0.5000 0.8257; neighbours 1 Si at 2.12 Å, 3 Fe at 2.31–2.43 Å
S ×2 at 0.2322 0.0000 0.8206; neighbours 1 Si at 2.14 Å, 3 Fe at 2.33–2.53 Å
S ×2 at 0.7685 0.5000 0.6702; neighbours 1 Si at 2.12 Å, 3 Fe at 2.35–2.53 Å
S ×2 at 0.8024 0.0000 0.6643; neighbours 1 Si at 2.14 Å, 3 Fe at 2.27 Å
S ×4 at 0.2410 0.7637 0.5865; neighbours 1 Si at 2.13 Å, 3 Fe at 2.34–2.55 Å
Volume 116.3 Å³ per formula unit, formation energy -3.33 eV per formula unit

---

LiAlSi2O7
Space group P1 (No. 1), 22 atoms in the conventional cell
Cell: a = 4.960 Å, b = 7.584 Å, c = 8.624 Å, α = 65.89 °, β = 89.46 °, γ = 89.81 °
Li ×1 at 0.8724 0.8929 0.3684; neighbours 3 O at 1.86–1.88 Å
Li ×1 at 0.3770 0.0789 0.7944; neighbours 4 O at 1.89–2.31 Å
Al ×1 at 0.3835 0.8683 0.1924; neighbours 4 O at 1.70–1.76 Å
Al ×1 at 0.8638 0.8893 0.7150; neighbours 4 O at 1.70–1.76 Å
Si ×1 at 0.3633 0.0266 0.4749; neighbours 4 O at 1.61 Å
Si ×1 at 0.8846 0.0577 0.9834; neighbours 4 O at 1.61–1.63 Å
Si ×1 at 0.4223 0.4447 0.2064; neighbours 4 O at 1.59–1.62 Å
Si ×1 at 0.9198 0.4586 0.9909; neighbours 4 O at 1.58–1.62 Å
O ×1 at 0.0414 0.9349 0.1599; neighbours 1 Si at 1.63 Å, 1 Al at 1.76 Å, 1 Li at 1.88 Å
O ×1 at 0.5002 0.9298 0.3566; neighbours 1 Si at 1.62 Å, 1 Al at 1.76 Å, 1 Li at 1.86 Å
O ×1 at 0.4341 0.6271 0.2525; neighbours 1 Si at 1.59 Å, 1 Al at 1.70 Å
O ×1 at 0.5656 0.0063 0.0056; neighbours 1 Si at 1.62 Å, 1 Al at 1.76 Å, 1 Li at 1.92 Å
O ×1 at 0.5480 0.9931 0.6383; neighbours 1 Si at 1.62 Å, 1 Al at 1.76 Å, 1 Li at 1.91 Å
O ×1 at 0.9342 0.2846 0.9278; neighbours 2 Si at 1.61 Å
O ×1 at 0.3222 0.2562 0.3699; neighbours 2 Si at 1.61 Å
O ×1 at 0.0683 0.9304 0.5363; neighbours 1 Si at 1.62 Å, 1 Al at 1.76 Å, 1 Li at 1.87 Å
O ×1 at 0.2182 0.4845 0.0511; neighbours 2 Si at 1.61 Å
O ×1 at 0.0077 0.0100 0.8301; neighbours 1 Si at 1.62 Å, 1 Al at 1.76 Å, 1 Li at 1.89 Å
O ×1 at 0.8225 0.6496 0.8391; neighbours 1 Si at 1.58 Å, 1 Al at 1.70 Å
O ×1 at 0.7163 0.3930 0.1529; neighbours 2 Si at 1.62 Å
O ×1 at 0.6809 0.4593 0.5872; neighbours 1 O at 1.21 Å
O ×1 at 0.4696 0.4051 0.6615; neighbours 1 O at 1.21 Å, 1 Li at 2.31 Å
Volume 148.1 Å³ per formula unit, formation energy -31.63 eV per formula unit